## Relaxed crystal structures (calculated, ±0.05 eV/atom)

HfTc2Al
Space group Imm2 (No. 44), 8 atoms in the conventional cell
Cell: a = 3.183 Å, b = 4.327 Å, c = 9.135 Å
Hf ×2 at 0.0000 0.0000 0.3643; neighbours 8 Tc at 2.69–3.15 Å, 4 Al at 2.97–2.99 Å, 4 Hf at 3.18–4.33 Å
Al ×2 at 0.0000 0.5000 0.1387; neighbours 8 Tc at 2.70–3.19 Å, 4 Hf at 2.97–2.99 Å
Tc ×2 at 0.5000 0.0000 0.1142; neighbours 6 Tc at 2.65–3.27 Å, 4 Al at 2.70 Å, 4 Hf at 2.78–3.15 Å
Tc ×2 at 0.5000 0.5000 0.3827; neighbours 6 Tc at 2.65–3.27 Å, 4 Hf at 2.69 Å, 4 Al at 2.74–3.19 Å
Volume 62.9 Å³ per formula unit, formation energy -0.410 eV/atom

Hf2ZnAl3
Space group R-3m (No. 166), 18 atoms in the conventional cell
Cell: a = 5.261 Å, c = 12.619 Å
Hf ×6 at 0.3333 0.6667 0.0422; neighbours 9 Al at 3.04–3.06 Å, 3 Zn at 3.08 Å, 4 Hf at 3.14–3.22 Å
Al ×9 at 0.0000 0.5000 0.5000; neighbours 2 Zn at 2.59 Å, 4 Al at 2.63 Å, 6 Hf at 3.04–3.06 Å
Zn ×3 at 0.6667 0.3333 0.3333; neighbours 6 Al at 2.59 Å, 6 Hf at 3.08 Å
Volume 100.8 Å³ per formula unit, formation energy -0.467 eV/atom

HfZnAl2
Space group P4/mmm (No. 123), 4 atoms in the conventional cell
Cell: a = 4.053 Å, c = 4.003 Å
Hf ×1 at 0.0000 0.0000 0.0000; neighbours 8 Al at 2.85 Å, 4 Zn at 2.87 Å, 6 Hf at 4.00–4.05 Å
Al ×2 at 0.0000 0.5000 0.5000; neighbours 4 Zn at 2.85 Å, 4 Hf at 2.85 Å, 4 Al at 2.87 Å
Zn ×1 at 0.5000 0.5000 0.0000; neighbours 8 Al at 2.85 Å, 4 Hf at 2.87 Å
Volume 65.7 Å³ per formula unit, formation energy -0.417 eV/atom

LiHg2Al
Space group P1 (No. 1), 4 atoms in the conventional cell
Cell: a = 3.152 Å, b = 4.778 Å, c = 5.375 Å, α = 90.43 °, β = 91.18 °, γ = 108.98 °
Li ×1 at 0.2741 0.9218 0.2371; neighbours 6 Hg at 2.73–3.23 Å, 3 Al at 2.91–3.01 Å, 2 Li at 3.15 Å
Al ×1 at 0.0047 0.3798 0.5217; neighbours 5 Hg at 2.63–2.77 Å, 3 Li at 2.91–3.01 Å
Hg ×1 at 0.7357 0.8335 0.7096; neighbours 3 Al at 2.68–2.77 Å, 5 Hg at 2.94–3.22 Å, 3 Li at 3.00–3.23 Å
Hg ×1 at 0.9856 0.3650 0.0315; neighbours 2 Al at 2.63–2.74 Å, 3 Li at 2.73–2.79 Å, 5 Hg at 2.94–3.22 Å
Volume 76.5 Å³ per formula unit, formation energy -0.147 eV/atom